Crystal structures (computed, from a machine-learned potential, ±0.05 eV/atom)

CaCeCd2
Space group Fm-3m (No. 225), 16 atoms in the conventional cell
Cell: a = 7.652 Å
Ca ×4 at 0.0000 0.0000 0.0000; neighbours 8 Cd at 3.31 Å, 6 Ce at 3.83 Å
Ce ×4 at 0.0000 0.0000 0.5000; neighbours 8 Cd at 3.31 Å, 6 Ca at 3.83 Å
Cd ×8 at 0.2500 0.2500 0.2500; neighbours 4 Ce at 3.31 Å, 4 Ca at 3.31 Å
Volume 112.0 Å³ per formula unit, formation energy -0.331 eV/atom
Same arrangement of atoms: MgPrHg2, YbSmHg2, MgYbTl2, YbEuHg2

KGaP4O12
Space group C2/m (No. 12), 72 atoms in the conventional cell
Cell: a = 16.721 Å, b = 12.196 Å, c = 5.106 Å, β = 100.90 °
K ×4 at 0.0920 0.5000 0.2423; neighbours 10 O at 2.72–3.33 Å
Ga ×4 at 0.7500 0.2500 0.5000; neighbours 6 O at 1.92–1.97 Å
P ×8 at 0.9230 0.7216 0.3346; neighbours 4 O at 1.46–1.60 Å
P ×8 at 0.3111 0.3799 0.0302; neighbours 4 O at 1.48–1.58 Å
O ×8 at 0.8617 0.2888 0.5136; neighbours 1 P at 1.50 Å, 1 Ga at 1.92 Å, 1 K at 2.90 Å
O ×8 at 0.2493 0.6522 0.1929; neighbours 1 P at 1.50 Å, 1 Ga at 1.97 Å, 1 K at 3.27 Å
O ×8 at 0.9470 0.3782 0.2113; neighbours 1 P at 1.46 Å, 3 K at 2.72–3.33 Å
O ×8 at 0.7155 0.6253 0.2639; neighbours 1 P at 1.48 Å, 1 Ga at 1.96 Å
O ×4 at 0.0000 0.2152 0.5000; neighbours 2 P at 1.60 Å
O ×8 at 0.1075 0.8142 0.8837; neighbours 2 P at 1.57–1.60 Å
O ×4 at 0.3425 0.5000 0.1090; neighbours 2 P at 1.58 Å
Volume 255.6 Å³ per formula unit, formation energy -2.475 eV/atom

CsAgO2
Space group Cmcm (No. 63), 16 atoms in the conventional cell
Cell: a = 4.886 Å, b = 12.769 Å, c = 5.930 Å
Cs ×4 at 0.0000 0.8015 0.7500; neighbours 6 O at 2.93–3.08 Å
Ag ×4 at 0.5000 0.9975 0.2500; neighbours 4 O at 1.99 Å
O ×8 at 0.5000 0.8954 0.5051; neighbours 2 Ag at 1.99 Å, 3 Cs at 2.93–3.08 Å
Volume 92.5 Å³ per formula unit, formation energy -0.732 eV/atom

Li7Mn5O12
Space group P-1 (No. 2), 48 atoms in the conventional cell
Cell: a = 5.898 Å, b = 7.630 Å, c = 9.965 Å, α = 106.43 °, β = 92.29 °, γ = 104.16 °
Li ×2 at 0.2330 0.0114 0.2635; neighbours 5 O at 1.96–2.17 Å
Li ×2 at 0.7536 0.0061 0.2538; neighbours 6 O at 2.04–2.15 Å
Li ×1 at 0.5000 0.0000 0.0000; neighbours 6 O at 2.01–2.16 Å
Li ×1 at 0.0000 0.0000 0.5000; neighbours 6 O at 2.02–2.18 Å
Li ×2 at 0.0890 0.3315 0.2511; neighbours 6 O at 1.97–2.16 Å
Li ×2 at 0.5893 0.3301 0.7438; neighbours 6 O at 1.99–2.20 Å
Li ×2 at 0.5755 0.3389 0.2552; neighbours 5 O at 2.06–2.09 Å
Li ×2 at 0.1008 0.3088 0.7313; neighbours 5 O at 2.05–2.15 Å
Mn ×1 at 0.5000 0.0000 0.5000; neighbours 6 O at 1.91–1.94 Å, 2 Mn at 2.81 Å
Mn ×1 at 0.0000 0.0000 0.0000; neighbours 6 O at 1.91 Å, 2 Mn at 2.80 Å
Mn ×2 at 0.6598 0.6723 0.0025; neighbours 6 O at 1.87–1.99 Å, 1 Mn at 2.80 Å
Mn ×2 at 0.1586 0.6726 0.5032; neighbours 6 O at 1.92–2.26 Å, 2 Mn at 2.81 Å
Mn ×2 at 0.1693 0.6706 0.9998; neighbours 6 O at 1.88–2.24 Å
Mn ×2 at 0.6672 0.6715 0.5038; neighbours 6 O at 1.87–2.22 Å
O ×2 at 0.8181 0.1567 0.1037; neighbours 2 Mn at 1.88–1.91 Å, 3 Li at 2.02–2.12 Å
O ×2 at 0.3165 0.1575 0.6068; neighbours 2 Mn at 1.92–1.94 Å, 4 Li at 1.99–2.13 Å
O ×2 at 0.6105 0.5017 0.1170; neighbours 3 Mn at 1.91–2.20 Å, 3 Li at 2.08–2.20 Å
O ×2 at 0.1142 0.5006 0.6192; neighbours 3 Mn at 1.93–2.22 Å, 3 Li at 2.07–2.16 Å
O ×2 at 0.2820 0.1685 0.1120; neighbours 2 Mn at 1.87–1.91 Å, 4 Li at 2.09–2.17 Å
O ×2 at 0.7798 0.1680 0.6163; neighbours 2 Mn at 1.92 Å, 4 Li at 2.05–2.18 Å
O ×2 at 0.1374 0.4815 0.0996; neighbours 3 Mn at 1.94–1.99 Å, 2 Li at 2.12 Å
O ×2 at 0.6115 0.5006 0.6162; neighbours 3 Mn at 1.93–2.26 Å, 3 Li at 2.05–2.06 Å
O ×2 at 0.9392 0.8388 0.1194; neighbours 3 Mn at 1.92–2.24 Å, 3 Li at 2.09–2.11 Å
O ×2 at 0.4418 0.8426 0.6203; neighbours 3 Mn at 1.91–2.22 Å, 3 Li at 2.04–2.09 Å
O ×2 at 0.4666 0.8074 0.1057; neighbours 2 Mn at 1.87–1.90 Å, 3 Li at 2.01–2.15 Å
O ×2 at 0.9404 0.8252 0.6209; neighbours 2 Mn at 1.87–2.11 Å, 4 Li at 1.96–2.06 Å
Volume 207.1 Å³ per formula unit, formation energy -2.174 eV/atom

KMg30TiO32
Space group Pmmm (No. 47), 64 atoms in the conventional cell
Cell: a = 8.439 Å, b = 8.461 Å, c = 8.462 Å
K ×1 at 0.0000 0.0000 0.5000; neighbours 6 O at 2.31 Å
Mg ×1 at 0.5000 0.0000 0.5000; neighbours 6 O at 1.91–2.16 Å
Mg ×1 at 0.0000 0.5000 0.5000; neighbours 6 O at 1.91–2.22 Å
Mg ×1 at 0.5000 0.5000 0.0000; neighbours 6 O at 2.09–2.12 Å
Mg ×1 at 0.5000 0.0000 0.0000; neighbours 6 O at 2.07–2.13 Å
Mg ×1 at 0.0000 0.5000 0.0000; neighbours 6 O at 2.07–2.13 Å
Mg ×1 at 0.0000 0.0000 0.0000; neighbours 6 O at 1.92–2.16 Å
Mg ×4 at 0.7516 0.7540 0.5000; neighbours 6 O at 2.09–2.15 Å
Mg ×4 at 0.7507 0.7513 0.0000; neighbours 6 O at 2.10–2.13 Å
Mg ×4 at 0.5000 0.7529 0.7520; neighbours 6 O at 2.09–2.14 Å
Mg ×4 at 0.0000 0.7497 0.7520; neighbours 6 O at 2.10–2.14 Å
Mg ×4 at 0.7529 0.5000 0.7542; neighbours 6 O at 2.08–2.15 Å
Mg ×4 at 0.7494 0.0000 0.7523; neighbours 6 O at 2.10–2.14 Å
Ti ×1 at 0.5000 0.5000 0.5000; neighbours 6 O at 2.00–2.11 Å
O ×2 at 0.5000 0.5000 0.7491; neighbours 1 Ti at 2.11 Å, 5 Mg at 2.12–2.14 Å
O ×2 at 0.5000 0.0000 0.7542; neighbours 6 Mg at 2.08–2.15 Å
O ×2 at 0.0000 0.5000 0.7528; neighbours 6 Mg at 2.09–2.14 Å
O ×2 at 0.0000 0.0000 0.7733; neighbours 5 Mg at 1.92–2.13 Å, 1 K at 2.31 Å
O ×8 at 0.7496 0.7491 0.7493; neighbours 6 Mg at 2.11–2.12 Å
O ×2 at 0.5000 0.7452 0.5000; neighbours 1 Ti at 2.07 Å, 5 Mg at 2.12–2.16 Å
O ×2 at 0.0000 0.7255 0.5000; neighbours 5 Mg at 1.91–2.14 Å, 1 K at 2.32 Å
O ×2 at 0.5000 0.7477 0.0000; neighbours 6 Mg at 2.10–2.13 Å
O ×2 at 0.0000 0.7449 0.0000; neighbours 6 Mg at 2.07–2.16 Å
O ×2 at 0.7371 0.5000 0.5000; neighbours 1 Ti at 2.00 Å, 5 Mg at 2.15–2.22 Å
O ×2 at 0.7263 0.0000 0.5000; neighbours 5 Mg at 1.91–2.14 Å, 1 K at 2.31 Å
O ×2 at 0.7480 0.5000 0.0000; neighbours 6 Mg at 2.08–2.13 Å
O ×2 at 0.7454 0.0000 0.0000; neighbours 6 Mg at 2.07–2.15 Å
Volume 604.3 Å³ per formula unit, formation energy -3.039 eV/atom

Li4Mn3NbO8
Space group P-1 (No. 2), 16 atoms in the conventional cell
Cell: a = 5.910 Å, b = 6.001 Å, c = 6.031 Å, α = 60.41 °, β = 61.35 °, γ = 62.02 °
Li ×1 at 0.5000 0.5000 0.5000; neighbours 6 O at 2.22–2.32 Å
Li ×1 at 0.0000 0.0000 0.5000; neighbours 6 O at 2.09–2.18 Å
Li ×1 at 0.0000 0.5000 0.0000; neighbours 6 O at 2.07–2.35 Å
Li ×1 at 0.5000 0.0000 0.0000; neighbours 6 O at 2.07–2.23 Å
Mn ×1 at 0.5000 0.5000 0.0000; neighbours 6 O at 2.11–2.18 Å
Mn ×1 at 0.5000 0.0000 0.5000; neighbours 6 O at 1.90–2.29 Å
Mn ×1 at 0.0000 0.5000 0.5000; neighbours 6 O at 2.14–2.17 Å
Nb ×1 at 0.0000 0.0000 0.0000; neighbours 6 O at 1.98–2.03 Å
O ×2 at 0.7279 0.7700 0.7189; neighbours 3 Mn at 1.90–2.14 Å, 3 Li at 2.12–2.35 Å
O ×2 at 0.2273 0.2447 0.7801; neighbours 1 Nb at 1.98 Å, 3 Li at 2.07–2.22 Å, 2 Mn at 2.17–2.29 Å
O ×2 at 0.2378 0.7706 0.2278; neighbours 1 Nb at 1.98 Å, 3 Li at 2.07–2.28 Å, 2 Mn at 2.15–2.17 Å
O ×2 at 0.7596 0.2163 0.2508; neighbours 2 Mn at 2.01–2.18 Å, 1 Nb at 2.03 Å, 3 Li at 2.09–2.32 Å
Volume 155.5 Å³ per formula unit, formation energy -2.317 eV/atom